## Polymorphs of LiCr3O8 (computed, ±8 kJ/mol)

1) C2/m, 137.9 Å³ per formula unit, energy above the lowest 4.9 kJ/mol
   Li: 6 O at 2.11–2.17 Å
   Cr: 4 to 6 O at 1.59–1.96 Å
   O: 1 to 2 Cr at 1.59–1.96 Å, 0 to 1 Li at 2.11–2.17 Å
2) Pnma, 152.6 Å³ per formula unit, energy above the lowest 68.3 kJ/mol
   Li: 3 O at 1.95 Å
   Cr: 4 to 6 O at 1.58–1.98 Å
   O: 1 to 2 Cr at 1.58–1.98 Å, 0 to 1 Li at 1.95 Å
3) Pnnm, 137.0 Å³ per formula unit, energy above the lowest 0.0 kJ/mol
   Li: 6 O at 2.04–2.12 Å
   Cr: 4 to 6 O at 1.58–1.97 Å
   O: 1 to 2 Cr at 1.58–1.97 Å, 0 to 1 Li at 2.04–2.12 Å

---

## Polymorphs of LiCr4In4O12 (±7 meV/atom)

A) P1, 218.6 Å³ per formula unit, energy above the lowest 0 meV/atom
   Li: 4 O at 1.78–1.93 Å
   Cr: 5 to 6 O at 1.95–2.15 Å
   In: 7 to 8 O at 2.09–2.97 Å
   O: 0 to 1 Li at 1.78–1.93 Å, 1 to 2 Cr at 1.95–2.15 Å, 2 to 3 In at 2.09–2.97 Å

B) Pm, 216.3 Å³ per formula unit, energy above the lowest 11 meV/atom
   Li: 4 O at 1.67–1.91 Å
   Cr: 6 O at 1.96–2.16 Å
   In: 8 O at 2.08–2.82 Å
   O: 0 to 1 Li at 1.67–1.91 Å, 2 Cr at 1.96–2.16 Å, 2 to 3 In at 2.08–2.82 Å

C) P1, 219.2 Å³ per formula unit, energy above the lowest 3 meV/atom
   Li: 4 O at 1.80–1.90 Å
   Cr: 6 O at 1.93–2.54 Å
   In: 6 to 8 O at 2.09–2.95 Å
   O: 0 to 1 Li at 1.80–1.90 Å, 2 Cr at 1.93–2.54 Å, 2 to 3 In at 2.09–2.95 Å